## Relaxed crystal structure (calculated, ±0.03 eV/atom)

Cu5P2O12
Space group P-1 (No. 2), 19 atoms in the conventional cell
Cell: a = 4.384 Å, b = 6.038 Å, c = 8.147 Å, α = 73.76 °, β = 86.91 °, γ = 85.13 °
Cu ×1 at 0.0000 0.5000 0.5000; neighbours 6 O at 1.91–2.40 Å
Cu ×1 at 0.0000 0.0000 0.0000; neighbours 4 O at 1.85 Å
Cu ×1 at 0.0000 0.5000 0.0000; neighbours 4 O at 1.81–1.86 Å
Cu ×2 at 0.0584 0.0445 0.3235; neighbours 4 O at 1.79–1.90 Å
P ×2 at 0.4854 0.6629 0.2295; neighbours 4 O at 1.50–1.61 Å
O ×2 at 0.6607 0.6516 0.0642; neighbours 1 P at 1.53 Å, 1 Cu at 1.81 Å
O ×2 at 0.6913 0.6961 0.3610; neighbours 1 P at 1.50 Å, 1 Cu at 1.91 Å
O ×2 at 0.2912 0.9093 0.1681; neighbours 1 P at 1.61 Å, 2 Cu at 1.86–1.90 Å
O ×2 at 0.7445 0.5184 0.7103; neighbours 1 P at 1.51 Å, 1 Cu at 2.02 Å
O ×2 at 0.1815 0.8538 0.5241; neighbours 3 Cu at 1.79–2.40 Å
O ×2 at 0.1331 0.7872 0.8821; neighbours 3 Cu at 1.85–1.90 Å
Volume 206.2 Å³ per formula unit, formation energy -1.231 eV/atom